Median bond lengths in relaxed crystals (computed)

bond,neighbours,"average length, median (Å)","average length, middle 80% (Å)",crystals,example
Sm–Se,6,2.92,2.89–3.00,32,SmSe
Sm–Se,7,2.99,2.93–3.03,14,CsSmGeSe4
Sm–Se,8,3.05,2.96–3.14,34,Cu3Sm31Se48

---

Crystal structures of SmSe (±7 meV/atom)

a) P6_3/mmc, 71.8 Å³ per formula unit, energy above the lowest 198 meV/atom; a = 5.202 Å, c = 6.123 Å
   Sm (0.333, 0.667, 0.750): 5 Se at 3.00–3.06 Å
   Se (0.333, 0.667, 0.250): 5 Sm at 3.00–3.06 Å
b) Fm-3m, 56.8 Å³ per formula unit, energy above the lowest 0 meV/atom; a = 6.102 Å
   Sm (0.500, 0.500, 0.000): 6 Se at 3.05 Å
   Se (0.500, 0.000, 0.000): 6 Sm at 3.05 Å

---

Relaxed crystal structures (±0.9 kcal/mol per atom)

Sm10Se19
Space group P4_2/n (No. 86), 58 atoms in the conventional cell, origin choice 2
Cell: a = 9.128 Å, c = 16.555 Å
Sm ×8 at 0.5537 0.8535 0.3951
Sm ×8 at 0.5421 0.8481 0.8801
Sm ×4 at 0.2500 0.7500 0.1158
Se ×2 at 0.7500 0.7500 0.7500
Se ×8 at 0.1794 0.5265 0.7501
Se ×8 at 0.6524 0.5491 0.9280
Se ×8 at 0.6490 0.5524 0.4372
Se ×8 at 0.1225 0.5656 0.2504
Se ×4 at 0.7500 0.2500 0.0647
Volume 689.6 Å³ per formula unit, formation energy -1293 kcal/mol

---

SmSe
Space group P6_3/mmc (No. 194), 4 atoms in the conventional cell
Cell: a = 5.202 Å, c = 6.123 Å
Sm ×2 at 0.3333 0.6667 0.7500
Se ×2 at 0.3333 0.6667 0.2500
Volume 71.8 Å³ per formula unit, formation energy -95 kcal/mol

---

Sm5Se9
Space group P-1 (No. 2), 28 atoms in the conventional cell
Cell: a = 9.023 Å, b = 9.028 Å, c = 9.313 Å, α = 101.17 °, β = 112.77 °, γ = 90.00 °
Sm ×2 at 0.3572 0.3036 0.2662
Sm ×2 at 0.7643 0.5101 0.2828
Sm ×2 at 0.0397 0.8967 0.7203
Sm ×2 at 0.1608 0.7071 0.2831
Sm ×2 at 0.4351 0.0951 0.7172
Se ×2 at 0.4671 0.3675 0.0005
Se ×2 at 0.8669 0.5333 0.9994
Se ×2 at 0.6979 0.2264 0.3634
Se ×2 at 0.9059 0.5814 0.6365
Se ×2 at 0.6323 0.9661 0.9990
Se ×2 at 0.9660 0.8669 0.9996
Se ×2 at 0.4952 0.6255 0.3705
Se ×2 at 0.7024 0.9793 0.6363
Se ×2 at 0.8960 0.8241 0.3656
Volume 342.0 Å³ per formula unit, formation energy -633 kcal/mol

---

SmU2Se5
Space group Pna2_1 (No. 33), 32 atoms in the conventional cell
Cell: a = 12.256 Å, b = 7.733 Å, c = 8.338 Å
Sm ×4 at 0.3216 0.5240 0.5013
U ×4 at 0.4924 0.0753 0.2493
U ×4 at 0.8219 0.9765 0.9998
Se ×4 at 0.5981 0.8338 0.0436
Se ×4 at 0.0978 0.6672 0.4551
Se ×4 at 0.4992 0.4598 0.2503
Se ×4 at 0.3149 0.8284 0.2501
Se ×4 at 0.7169 0.1971 0.2504
Volume 197.6 Å³ per formula unit, formation energy -335 kcal/mol

---

SmYSe2
Space group R-3m (No. 166), 12 atoms in the conventional cell
Cell: a = 4.125 Å, c = 20.530 Å
Sm ×3 at 0.3333 0.6667 0.6667
Y ×3 at 0.6667 0.3333 0.8333
Se ×6 at 0.3333 0.6667 0.9115
Volume 100.8 Å³ per formula unit, formation energy -200 kcal/mol

---

YbSmSe3
Space group Cmcm (No. 63), 20 atoms in the conventional cell
Cell: a = 3.967 Å, b = 12.992 Å, c = 9.789 Å
Yb ×4 at 0.0000 0.5000 0.0000
Sm ×4 at 0.0000 0.2489 0.7500
Se ×4 at 0.0000 0.4096 0.2500
Se ×8 at 0.5000 0.3547 0.5643
Volume 126.1 Å³ per formula unit, formation energy -233 kcal/mol

---

Mixtures of solids and their lowest-energy products at 0 K

Sm2Se3 + Re: no products of lower energy found
7 As2O3 + 5 PdO = 13 AsO2 + Pd5As   −24 ± 15 kcal/mol
TaI5 + CdI2: no products of lower energy found
YCl3 + NbCl5: no products of lower energy found
Al2Te3 + Rb2Te: no products of lower energy found
3 HgO + 2 Y = 3 Hg + Y2O3   −396 ± 4 kcal/mol
Tb2Se3 + Ir: no products of lower energy found
PdI2 + 2 Rb = Pd + 2 RbI   −141 ± 2 kcal/mol

---

Relaxed crystal structures (±3 kJ/mol per atom)

Sm3CrSe6
Space group Pnnm (No. 58), 40 atoms in the conventional cell
Cell: a = 13.957 Å, b = 16.698 Å, c = 3.971 Å
Sm ×4 at 0.7404 0.0957 0.5000
Sm ×4 at 0.9460 0.2805 0.5000
Sm ×4 at 0.1778 0.1487 0.5000
Cr ×2 at 0.5000 0.0000 0.5000
Cr ×2 at 0.5000 0.5000 0.5000
Se ×4 at 0.9745 0.0977 0.5000
Se ×4 at 0.0794 0.4243 0.5000
Se ×4 at 0.1003 0.2564 0.0000
Se ×4 at 0.1245 0.6044 0.0000
Se ×4 at 0.1902 0.7900 0.0000
Se ×4 at 0.1795 0.0208 0.0000
Volume 231.4 Å³ per formula unit, formation energy -1760 kJ/mol

Na2TiCPO7
Space group P2_1/m (No. 11), 24 atoms in the conventional cell
Cell: a = 5.195 Å, b = 6.472 Å, c = 8.973 Å, β = 91.06 °
Na ×4 at 0.7370 0.9945 0.7735
Ti ×2 at 0.2862 0.2500 0.6500
P ×2 at 0.2084 0.7500 0.5750
C ×2 at 0.2169 0.2500 0.9223
O ×2 at 0.8172 0.7500 0.9415
O ×2 at 0.4437 0.2500 0.8616
O ×2 at 0.0277 0.2500 0.8234
O ×4 at 0.2941 0.9428 0.6624
O ×2 at 0.6638 0.2500 0.5775
O ×2 at 0.9126 0.7500 0.5562
Volume 150.8 Å³ per formula unit, formation energy -2819 kJ/mol

LiFeF3
Space group P1 (No. 1), 15 atoms in the conventional cell
Cell: a = 5.056 Å, b = 5.074 Å, c = 7.500 Å, α = 89.47 °, β = 89.58 °, γ = 60.36 °
Li ×1 at 0.9925 0.0029 0.3400
Li ×1 at 0.9998 0.0058 0.6540
Li ×1 at 0.3387 0.3313 0.7418
Fe ×1 at 0.6687 0.6681 0.6526
Fe ×1 at 0.0000 0.9988 0.0043
Fe ×1 at 0.3348 0.3335 0.3251
F ×1 at 0.6653 0.3152 0.5131
F ×1 at 0.9947 0.3112 0.8086
F ×1 at 0.3195 0.6969 0.8052
F ×1 at 0.3128 0.0290 0.5096
F ×1 at 0.0329 0.2757 0.1825
F ×1 at 0.6990 0.9907 0.8105
F ×1 at 0.6880 0.0234 0.1834
F ×1 at 0.0094 0.6747 0.5134
F ×1 at 0.2805 0.6857 0.1889
Volume 55.7 Å³ per formula unit, formation energy -1285 kJ/mol

CaFe3Si2O9
Space group Pna2_1 (No. 33), 60 atoms in the conventional cell
Cell: a = 20.564 Å, b = 6.919 Å, c = 5.807 Å
Ca ×4 at 0.5472 0.9690 0.2907
Fe ×4 at 0.8377 0.0668 0.9909
Fe ×4 at 0.3450 0.4394 0.5258
Fe ×4 at 0.2065 0.3559 0.2667
Si ×4 at 0.9228 0.7302 0.2416
Si ×4 at 0.2979 0.0279 0.2331
O ×4 at 0.8849 0.9431 0.2541
O ×4 at 0.8626 0.5838 0.1511
O ×4 at 0.1349 0.7596 0.2609
O ×4 at 0.1532 0.1345 0.2667
O ×4 at 0.9772 0.7060 0.0509
O ×4 at 0.4494 0.8444 0.4818
O ×4 at 0.7502 0.0030 0.5133
O ×4 at 0.2381 0.4522 0.9642
O ×4 at 0.3138 0.2570 0.2580
Volume 206.5 Å³ per formula unit, formation energy -3427 kJ/mol

C5Cl4
Space group P2_1/c (No. 14), 72 atoms in the conventional cell
Cell: a = 9.679 Å, b = 7.075 Å, c = 19.335 Å, β = 111.17 °
C ×4 at 0.2586 0.8920 0.8475
C ×4 at 0.1240 0.8729 0.6922
C ×4 at 0.1071 0.8683 0.8156
C ×4 at 0.1859 0.3604 0.8774
C ×4 at 0.0952 0.3186 0.9186
C ×4 at 0.3426 0.9323 0.8027
C ×4 at 0.0566 0.8233 0.6155
C ×4 at 0.2767 0.9232 0.7266
C ×4 at 0.1241 0.3792 0.8012
C ×4 at 0.0333 0.8730 0.7366
Cl ×4 at 0.6271 0.8822 0.5769
Cl ×4 at 0.5247 0.9952 0.8441
Cl ×4 at 0.1590 0.7430 0.5652
Cl ×4 at 0.2450 0.4290 0.7569
Cl ×4 at 0.0172 0.8160 0.8753
Cl ×4 at 0.3785 0.9999 0.6756
Cl ×4 at 0.1768 0.2371 0.5105
Cl ×4 at 0.3474 0.8811 0.9415
Volume 154.3 Å³ per formula unit, formation energy -32 kJ/mol

Li3V4O3F9
Space group P1 (No. 1), 19 atoms in the conventional cell
Cell: a = 5.017 Å, b = 5.413 Å, c = 8.846 Å, α = 106.25 °, β = 90.69 °, γ = 117.57 °
Li ×1 at 0.3413 0.6678 0.1054
Li ×1 at 0.0688 0.1760 0.3659
Li ×1 at 0.9732 0.9076 0.6461
V ×1 at 0.9661 0.9904 0.9949
V ×1 at 0.2668 0.5191 0.7501
V ×1 at 0.5444 0.0198 0.5012
V ×1 at 0.7338 0.5219 0.2566
O ×1 at 0.5926 0.7857 0.3081
O ×1 at 0.5616 0.7609 0.9390
O ×1 at 0.9527 0.2569 0.5718
F ×1 at 0.5416 0.7556 0.6245
F ×1 at 0.0193 0.2775 0.8849
F ×1 at 0.9521 0.2789 0.1974
F ×1 at 0.0725 0.7638 0.4428
F ×1 at 0.0619 0.7705 0.8026
F ×1 at 0.0213 0.7678 0.1309
F ×1 at 0.4827 0.2632 0.3781
F ×1 at 0.4220 0.2662 0.0714
F ×1 at 0.4140 0.2227 0.6848
Volume 201.6 Å³ per formula unit, formation energy -5386 kJ/mol

SiO2
Space group Pm (No. 6), 12 atoms in the conventional cell
Cell: a = 4.781 Å, b = 5.585 Å, c = 5.031 Å, β = 105.23 °
Si ×1 at 0.5330 0.0000 0.5341
Si ×1 at 0.5270 0.5000 0.5311
Si ×1 at 0.9692 0.5000 0.2273
Si ×1 at 0.0155 0.0000 0.0131
O ×2 at 0.4405 0.2505 0.6560
O ×2 at 0.8665 0.2417 0.0950
O ×1 at 0.3566 0.0000 0.2020
O ×1 at 0.8917 0.0000 0.6709
O ×1 at 0.8571 0.5000 0.5078
O ×1 at 0.3080 0.5000 0.2285
Volume 32.4 Å³ per formula unit, formation energy -838 kJ/mol

KDyC2O6
Space group C2/c (No. 15), 40 atoms in the conventional cell
Cell: a = 8.384 Å, b = 9.541 Å, c = 6.878 Å, β = 110.63 °
K ×4 at 0.5000 0.3754 0.2500
Dy ×4 at 0.5000 0.9030 0.2500
C ×8 at 0.2674 0.8780 0.7411
O ×8 at 0.6713 0.7274 0.2162
O ×8 at 0.2304 0.0175 0.1166
O ×8 at 0.4143 0.1167 0.3923
Volume 128.7 Å³ per formula unit, formation energy -2310 kJ/mol

---

Median bond lengths in relaxed crystals

bond        neighbours  average length, median (Å)  average length, middle 80% (Å)  crystals  example
Sm(III)–Se  6           2.91                        2.88–2.94                       14        Ba2SmGaSe5
Sm(III)–Se  7           2.97                        2.93–3.03                       4         Sm2Se3
Sm(III)–Se  8           3.05                        3.02–3.11                       7         SrSm2Se4

---

Sm selenides (±0.7 kcal/mol per atom of the compound)

| compound | Se per Sm | formation energy per Sm (kcal/mol) | formation energy per Se (kcal/mol) |
| --- | --- | --- | --- |
| SmSe | 1.00 | -104 | -104 |
| Sm3Se4 | 1.33 | -121 | -91 |
| Sm2Se3 | 1.50 | -125 | -84 |
| Sm5Se9 | 1.80 | -127 | -70 |
| SmSe2 | 2.00 | -128 | -64 |

3 SmSe + Se → Sm3Se4: -51 ± 6 kcal/mol, or -51 per Se
2 Sm3Se4 + Se -> 3 Sm2Se3: -25 ± 13 kcal/mol, or -25 per Se
5 Sm2Se3 + 3 Se → 2 Sm5Se9: -11 ± 20 kcal/mol, or -4 per Se

---

Mixtures of solids and their lowest-energy products at 0 K

Sm2Se3 + 3 Ba -> 2 Sm + 3 BaSe   -3.49 ± 0.3 eV
AgBr + MgBr2: no products of lower energy found
Cr2Se3 + 2 Al -> 2 Cr + Al2Se3   -1.65 ± 0.3 eV
UCl6 + 3 Ca -> U + 3 CaCl2   -13.58 ± 0.2 eV
BiI3 + PI3: no products of lower energy found
LaF3 + MnF4: no products of lower energy found
SbF5 + 5 Li -> Sb + 5 LiF   -18.16 ± 0.2 eV
Co2S3 + Ag2S -> 2 Ag + 2 CoS2   -0.09 ± 0.3 eV

---

Crystal structures of LiSmSe2 (±0.6 kcal/mol)

a) P4/mmm, 95.1 Å³ per formula unit, energy above the lowest 5.4 kcal/mol
   Li: 6 Se at 2.80–2.91 Å
   Sm: 6 Se at 2.80–2.91 Å
   Se: 2 Li at 2.80 Å, 4 Sm at 2.91 Å
   Se: 2 Sm at 2.80 Å, 4 Li at 2.91 Å
b) I4_1/amd, 95.5 Å³ per formula unit, energy above the lowest 0.0 kcal/mol
   Li: 6 Se at 2.87–2.92 Å
   Sm: 6 Se at 2.87 Å
   Se: 3 Li at 2.87–2.92 Å, 3 Sm at 2.87 Å

---

Crystal structures of Sm2Si2O7 (±1.7 kcal/mol)

a) P-1, 146.9 Å³ per formula unit, relative energy 1.7 kcal/mol
   Sm: 7 to 8 O at 2.22–3.16 Å
   Si: 4 O at 1.60–1.66 Å
   O: 1 to 2 Si at 1.60–1.66 Å, 0 to 3 Sm at 2.22–3.16 Å

b) P2_1/c, 130.8 Å³ per formula unit, relative energy 0.8 kcal/mol
   Sm: 8 to 10 O at 2.30–3.21 Å
   Si: 4 O at 1.60–1.65 Å
   O: 1 to 2 Si at 1.60–1.65 Å, 1 to 3 Sm at 2.30–3.21 Å

c) P4_1, 134.7 Å³ per formula unit, relative energy 0.0 kcal/mol
   Sm: 8 to 9 O at 2.27–3.07 Å
   Si: 4 O at 1.59–1.67 Å
   O: 1 to 2 Si at 1.59–1.67 Å, 1 to 3 Sm at 2.27–3.07 Å